# Lowest-energy products of mixtures of solids, 0 K (calculated, machine-learned potential)

CaF2 + Ru: no products of lower energy found
CaO + Rh: no products of lower energy found
SrBr2 + AuBr3: no products of lower energy found
3 GaN + 3 La → LaGa2 + La2GaN3   -123 ± 17 kcal/mol
12 As2O3 + 36 Pd → 15 AsO2 + 7 Pd5As + PdAs2O6   -59 ± 18 kcal/mol
Ce2S3 + Sb2S3: no products of lower energy found

# Bond lengths by coordination number

| bond | neighbours | average length, median (Å) | average length, middle 80% (Å) | crystals | example |
| --- | --- | --- | --- | --- | --- |
| Ca–F | 6 | 2.26 | 2.24–2.28 | 51 | CaSbF6 |
| Ca–F | 7 | 2.32 | 2.30–2.36 | 48 | CaNiF5 |
| Ca–F | 8 | 2.36 | 2.33–2.41 | 73 | Ba2CaCu3F14 |
| Ca–F | 9 | 2.46 | 2.40–2.48 | 8 | Ca2Xe9As4F42 |

# Lowest-energy products of mixtures of solids, 0 K

CaF2 + GeF4: no products of lower energy found
HgCl2 + GdCl3: no products of lower energy found